## Crystal structures (computed, from a machine-learned potential, ±1.2 kcal/mol per atom)

### K3LaAs2O8
Space group P2_1 (No. 4), 28 atoms in the conventional cell
Cell: a = 7.580 Å, b = 5.843 Å, c = 9.881 Å, β = 91.28 °
K ×2 at 0.9901 0.0068 0.8072
K ×2 at 0.1413 0.0194 0.4058
K ×2 at 0.6956 0.9936 0.0829
La ×2 at 0.5106 0.4892 0.2916
As ×2 at 0.7436 0.4930 0.9162
As ×2 at 0.7010 0.0230 0.4265
O ×2 at 0.0390 0.9769 0.1007
O ×2 at 0.5149 0.5848 0.5525
O ×2 at 0.2109 0.4988 0.4162
O ×2 at 0.2610 0.2856 0.6640
O ×2 at 0.2168 0.7527 0.6540
O ×2 at 0.3332 0.2374 0.1547
O ×2 at 0.3531 0.7695 0.1644
O ×2 at 0.3161 0.9879 0.9204
Volume 218.8 Å³ per formula unit, formation energy -755 kcal/mol

### BaBi4O8
Space group P312 (No. 149), 13 atoms in the conventional cell
Cell: a = 6.331 Å, c = 7.380 Å
Ba ×1 at 0.6667 0.3333 0.0000
Bi ×2 at 0.0000 0.0000 0.7251
Bi ×2 at 0.3333 0.6667 0.7248
O ×6 at 0.9966 0.6478 0.7335
O ×1 at 0.0000 0.0000 0.0000
O ×1 at 0.3333 0.6667 0.0000
Volume 256.1 Å³ per formula unit, formation energy -327 kcal/mol

### K3NaZr2Si3O12
Space group R-3c (No. 167), 126 atoms in the conventional cell
Cell: a = 9.344 Å, c = 22.093 Å
K ×18 at 0.6606 0.0000 0.2500
Na ×6 at 0.3333 0.6667 0.1667
Zr ×12 at 0.3333 0.6667 0.0195
Si ×18 at 0.3014 0.0000 0.2500
O ×36 at 0.5314 0.6783 0.9745
O ×36 at 0.3450 0.4963 0.0813
Volume 278.4 Å³ per formula unit, formation energy -1500 kcal/mol

### CaMgLaAl2HSi3O13
Space group P2_1/m (No. 11), 44 atoms in the conventional cell
Cell: a = 8.869 Å, b = 5.647 Å, c = 10.065 Å, β = 114.31 °
Ca ×2 at 0.2357 0.7500 0.8474
La ×2 at 0.4069 0.7500 0.5731
Mg ×2 at 0.7078 0.2500 0.7898
Al ×2 at 0.0000 0.0000 0.0000
Al ×2 at 0.0000 0.0000 0.5000
Si ×2 at 0.6637 0.7500 0.9614
Si ×2 at 0.3156 0.2500 0.7171
Si ×2 at 0.8174 0.7500 0.6817
H ×2 at 0.9448 0.2500 0.6824
O ×4 at 0.7652 0.9932 0.9652
O ×4 at 0.6935 0.9752 0.6414
O ×4 at 0.2063 0.0108 0.6561
O ×2 at 0.9537 0.2500 0.8743
O ×2 at 0.9567 0.7500 0.8520
O ×2 at 0.9369 0.7500 0.5928
O ×2 at 0.4880 0.7500 0.8260
O ×2 at 0.4648 0.2500 0.6680
O ×2 at 0.3773 0.2500 0.8935
O ×2 at 0.9207 0.2500 0.5778
Volume 229.7 Å³ per formula unit, formation energy -1683 kcal/mol